# Crystal structures of CuCl2 (computed, from a machine-learned potential, ±1.9 kJ/mol)

A) C2/m, 63.8 Å³ per formula unit, relative energy 0.0 kJ/mol; a = 6.798 Å, b = 3.292 Å, c = 6.520 Å, β = 119.0 °
   Cu (0.500, 0.500, 0.500): 6 Cl at 2.28–2.92 Å
   Cl (0.229, 0.500, 0.737): 3 Cu at 2.28–2.92 Å
B) Amm2, 58.9 Å³ per formula unit, relative energy 65.8 kJ/mol; a = 4.336 Å, b = 4.678 Å, c = 5.810 Å
   Cu (0.500, 0.500, 0.442): 5 Cl at 2.25–2.49 Å
   Cl (0.000, 0.500, 0.545): 2 Cu at 2.25 Å
   Cl (0.500, 0.500, 0.013): 3 Cu at 2.37–2.49 Å
C) P4/mmm, 77.1 Å³ per formula unit, relative energy 105.0 kJ/mol; a = 4.472 Å, c = 3.856 Å
   Cu (0.000, 0.000, 0.000): 4 Cl at 2.24 Å
   Cl (0.500, 0.000, 0.000): 2 Cu at 2.24 Å

---

# Crystal structures of CuClO2 (±7 meV/atom)

A) C2/m, 62.2 Å³ per formula unit, relative energy 0 meV/atom; a = 12.115 Å, b = 3.607 Å, c = 6.168 Å, β = 112.6 °
   Cu (0.842, 0.500, 0.759): 2 O at 1.99 Å, 3 Cl at 2.27–2.80 Å
   Cl (0.778, 0.500, 0.272): 3 Cu at 2.27–2.80 Å
   O (0.518, 0.324, 0.188): 1 O at 1.27 Å, 1 Cu at 1.99 Å
B) C222_1, 62.8 Å³ per formula unit, relative energy 15 meV/atom; a = 6.862 Å, b = 10.215 Å, c = 3.584 Å
   Cu (0.774, 0.000, 0.500): 2 O at 1.90 Å, 2 Cl at 2.27 Å
   Cl (0.000, 0.864, 0.750): 2 Cu at 2.27 Å
   O (0.908, 0.596, 0.288): 1 O at 1.29 Å, 1 Cu at 1.90 Å
C) C222_1, 66.3 Å³ per formula unit, relative energy 7 meV/atom; a = 6.298 Å, b = 11.976 Å, c = 3.517 Å
   Cu (0.500, 0.660, 0.750): 2 O at 1.91 Å, 2 Cl at 2.28 Å
   Cl (0.500, 0.781, 0.250): 2 Cu at 2.28 Å
   O (0.146, 0.949, 0.552): 1 O at 1.28 Å, 1 Cu at 1.91 Å